# TlBiR2 in R-3m (No. 166): R = S, Se and Te (computed, machine-learned potential, ±0.03 eV/atom)

TlBiS2: a 4.082 Å; c 21.744 Å; volume per formula unit 104.6 Å³; R–Bi distance 2.83 Å; formation energy from the elements -0.346 eV/atom. TlBiSe2: a 4.233 Å; c 22.183 Å; volume per formula unit 114.8 Å³; R–Bi distance 2.95 Å; formation energy from the elements -0.373 eV/atom. TlBiTe2: a 4.495 Å; c 22.945 Å; volume per formula unit 133.9 Å³; R–Bi distance 3.15 Å; formation energy from the elements -0.237 eV/atom.

# Crystal structures of TlBiP2Se6 (±6 kJ/mol)

1) P2_1/c, 260.8 Å³ per formula unit, relative energy 0.4 kJ/mol
   Tl: 8 Se at 3.25–3.75 Å
   Bi: 7 to 8 Se at 2.84–3.55 Å
   P: 3 Se at 2.13–2.23 Å, 1 P at 2.24 Å
   Se: 1 P at 2.13–2.23 Å, 0 to 2 Bi at 2.84–3.55 Å, 0 to 3 Tl at 3.25–3.75 Å
2) P2_1/c, 261.5 Å³ per formula unit, relative energy 0.0 kJ/mol
   Tl: 8 Se at 3.23–3.80 Å
   Bi: 7 Se at 2.86–3.54 Å
   P: 3 Se at 2.15–2.22 Å, 1 P at 2.24 Å
   Se: 1 P at 2.15–2.22 Å, 0 to 2 Bi at 2.86–3.54 Å, 0 to 3 Tl at 3.23–3.80 Å

# Relaxed crystal structures (±0.03 eV/atom)

### TlBiF4
Space group I4_1md (No. 109), 24 atoms in the conventional cell
Cell: a = 6.183 Å, c = 11.556 Å
Tl ×4 at 0.5000 0.5000 0.2413; neighbours 8 F at 2.79–2.82 Å
Bi ×4 at 0.0000 0.0000 0.2289; neighbours 8 F at 2.15–2.80 Å
F ×16 at 0.2941 0.2162 0.8827; neighbours 2 Bi at 2.15–2.80 Å, 2 Tl at 2.79–2.82 Å
Volume 110.4 Å³ per formula unit, formation energy -2.128 eV/atom

### TlBiF4
Space group P-1 (No. 2), 12 atoms in the conventional cell
Cell: a = 3.817 Å, b = 6.340 Å, c = 8.235 Å, α = 82.59 °, β = 89.16 °, γ = 89.75 °
Tl ×2 at 0.2366 0.2522 0.0993; neighbours 5 F at 2.56–2.95 Å
Bi ×2 at 0.3244 0.2372 0.6134; neighbours 8 F at 2.14–2.77 Å
F ×2 at 0.2747 0.6571 0.2381; neighbours 2 Bi at 2.14–2.70 Å, 1 Tl at 2.95 Å
F ×2 at 0.2576 0.0209 0.8522; neighbours 1 Bi at 2.26 Å, 3 Tl at 2.56–2.66 Å
F ×2 at 0.2674 0.0129 0.3871; neighbours 3 Bi at 2.22–2.77 Å, 1 Tl at 2.65 Å
F ×2 at 0.2746 0.6246 0.5763; neighbours 2 Bi at 2.27–2.44 Å
Volume 98.8 Å³ per formula unit, formation energy -2.168 eV/atom

### TlBi3F10
Space group Fm-3m (No. 225), 112 atoms in the conventional cell
Cell: a = 11.943 Å
Tl ×8 at 0.2500 0.2500 0.7500; neighbours 4 F at 2.81 Å
Bi ×24 at 0.7412 0.0000 0.0000; neighbours 8 F at 2.26–2.45 Å
F ×48 at 0.0000 0.1635 0.1635; neighbours 2 Bi at 2.26 Å
F ×32 at 0.1141 0.1141 0.6141; neighbours 3 Bi at 2.45 Å, 1 Tl at 2.81 Å
Volume 213.0 Å³ per formula unit, formation energy -2.290 eV/atom

# Mixtures of solids and their lowest-energy products at 0 K

TlBr + ScBr3: no products of lower energy found

GdN + Mn3N2: no products of lower energy found

DyI3 + CrI3: no products of lower energy found

# Tl bromides (±0.7 kcal/mol per atom of the compound)

compound: TlBr, Tl2Br3, TlBr2, TlBr3
Br per Tl: 1.00, 1.50, 2.00, 3.00
formation energy per Tl (kcal/mol): -39, -44, -47, -48
formation energy per Br (kcal/mol): -39, -29, -24, -16

4 TlBr + Br2 → 2 Tl2Br3: -16 ± 5 kcal/mol, or -8 per Br
2 Tl2Br3 + Br2 → 4 TlBr2: -14 ± 5 kcal/mol, or -7 per Br

# Rb2TlRBr6 in Fm-3m (No. 225): R = Al, Ga and In (±0.03 eV per atom)

compound,a (Å),volume per formula unit (Å³),R–Br distance (Å),energy of formation (eV per formula unit)
Rb2TlAlBr6,11.107,342.5,2.48,−14.75
Rb2TlGaBr6,11.132,344.9,2.51,−13.16
Rb2TlInBr6,11.410,371.4,2.64,−13.45

# Median bond lengths in relaxed crystals

bond,neighbours,"average length, median (Å)","average length, middle 80% (Å)",crystals,example
Tl(I)–Br,6,3.09,3.05–3.29,14,K2TlYBr6
Tl(I)–Br,8,3.41,3.39–3.48,5,TlSr2Br5

# Mixtures of solids and their lowest-energy products at 0 K

TlBr + SnBr4: no products of lower energy found
CaBr2 + AgBr: no products of lower energy found
XeF6 + 2 Tb ⟶ Xe + 2 TbF3   -732 ± 4 kcal/mol
IrBr3 + ScBr3: no products of lower energy found
2 CuF2 + Ti ⟶ 2 Cu + TiF4   -142 ± 3 kcal/mol
LuCl3 + PdCl2: no products of lower energy found

# Crystal structures of RbTlBr3 (±3 kJ/mol)

A) R-3, 181.5 Å³ per formula unit, relative energy 0.0 kJ/mol; a = 8.298 Å, c = 18.267 Å
   Rb (0.333, 0.667, 0.908): 9 Br at 3.42–4.27 Å
   Tl (0.333, 0.667, 0.667): 6 Br at 2.72 Å
   Tl (0.333, 0.667, 0.167): 6 Br at 3.16 Å
   Br (0.610, 0.570, 0.248): 2 Tl at 2.72–3.16 Å, 3 Rb at 3.42–4.27 Å

B) Cm, 180.8 Å³ per formula unit, relative energy 28.4 kJ/mol; a = 7.996 Å, b = 7.996 Å, c = 5.655 Å, β = 90.0 °
   Rb (0.995, 0.000, 0.003): 12 Br at 3.90–4.10 Å
   Tl (0.500, 0.000, 0.486): 6 Br at 2.82 Å
   Br (0.250, 0.750, 0.482): 2 Tl at 2.83 Å, 4 Rb at 3.90–4.10 Å
   Br (0.502, 0.000, 0.984): 2 Tl at 2.82 Å, 4 Rb at 3.95–4.05 Å

C) C2/m, 187.7 Å³ per formula unit, relative energy 17.1 kJ/mol; a = 14.021 Å, b = 8.096 Å, c = 8.099 Å, β = 125.3 °
   Rb (0.750, 0.500, 0.751): 12 Br at 4.04–4.06 Å
   Tl (0.500, 0.000, 0.500): 6 Br at 3.02 Å
   Tl (0.000, 0.000, 0.000): 6 Br at 2.70 Å
   Br (0.001, 0.237, 0.765): 2 Tl at 2.71–3.02 Å, 4 Rb at 4.04–4.06 Å
   Br (0.736, 0.500, 0.237): 2 Tl at 2.70–3.02 Å, 4 Rb at 4.04–4.06 Å

# Median bond lengths in relaxed crystals

bond        neighbours  average length, median (Å)  average length, middle 80% (Å)  crystals  example
Tl(III)–Br  6           2.69                        2.69–2.74                       20        RbK2TlBr6